# Relaxed crystal structure (computed, ±0.03 eV/atom)

Cs2NaMoI6
Space group Fm-3m (No. 225), 40 atoms in the conventional cell
Cell: a = 11.689 Å
Cs ×8 at 0.2500 0.2500 0.2500; neighbours 12 I at 4.14 Å
Na ×4 at 0.0000 0.0000 0.0000; neighbours 6 I at 3.06 Å
Mo ×4 at 0.0000 0.0000 0.5000; neighbours 6 I at 2.78 Å
I ×24 at 0.7381 0.0000 0.0000; neighbours 1 Mo at 2.78 Å, 1 Na at 3.06 Å, 4 Cs at 4.14 Å
Volume 399.3 Å³ per formula unit, formation energy -1.118 eV/atom